## Bond lengths by coordination number (computed)

- Li–O: neighbours 8, average length, median 2.36 Å, average length, middle 80% 2.30–2.45 Å, crystals 28, example LiPr2Pa2O8
- Na–O: neighbours 8, average length, median 2.54 Å, average length, middle 80% 2.45–2.62 Å, crystals 588, example Na3In2Sn2P5SO24
- K–O: neighbours 8, average length, median 2.84 Å, average length, middle 80% 2.76–2.94 Å, crystals 308, example KV12O30
- Rb–O: neighbours 8, average length, median 2.99 Å, average length, middle 80% 2.91–3.11 Å, crystals 97, example RbHCO2
- Cs–O: neighbours 8, average length, median 3.17 Å, average length, middle 80% 3.06–3.27 Å, crystals 38, example Cs2Tc2O5

* * *

- Li(I)–O: neighbours 3, average length, median 1.92 Å, average length, middle 80% 1.89–2.02 Å, crystals 21, example Cs4Li2Si6O15
- Na(I)–O: neighbours 3, average length, median 2.29 Å, average length, middle 80% 2.23–2.43 Å, crystals 15, example Na4BaO3
- Rb(I)–O: neighbours 3, average length, median 2.82 Å, average length, middle 80% 2.79–2.85 Å, crystals 4, example Rb2O